# Relaxed crystal structures (calculated, machine-learned potential, ±1.2 kcal/mol per atom)

Hf9Mo4Se
Space group P6_3/mmc (No. 194), 28 atoms in the conventional cell
Cell: a = 8.694 Å, c = 8.565 Å
Hf ×6; neighbours 2 Mo at 2.92 Å, 1 Se at 3.16 Å
Hf ×12; neighbours 1 Se at 2.72 Å, 4 Mo at 2.85–3.09 Å, 2 Hf at 3.04 Å
Mo ×2; neighbours 6 Mo at 2.71 Å, 6 Hf at 2.96 Å
Mo ×6; neighbours 4 Mo at 2.71–2.87 Å, 8 Hf at 2.85–3.09 Å
Se ×2; neighbours 9 Hf at 2.72–3.16 Å
Volume 280.3 Å³ per formula unit, formation energy -91 kcal/mol

---

N2
Space group Pa-3 (No. 205), 8 atoms in the conventional cell
Cell: a = 5.560 Å
N ×8; neighbours 1 N at 1.10 Å
Volume 43.0 Å³ per formula unit, formation energy -2 kcal/mol

---

Pt3AlC
Space group R3 (No. 146), 15 atoms in the conventional cell
Cell: a = 5.634 Å, c = 7.741 Å
Al ×3; neighbours 6 Pt at 2.42–2.77 Å
Pt ×9; neighbours 2 C at 2.10–2.14 Å, 2 Al at 2.42–2.77 Å, 6 Pt at 2.73–2.92 Å
C ×3; neighbours 6 Pt at 2.10–2.14 Å
Volume 70.9 Å³ per formula unit, formation energy 4 kcal/mol

---

Ca2GaFeO5
Space group Pnma (No. 62), 36 atoms in the conventional cell
Cell: a = 5.373 Å, b = 14.579 Å, c = 5.598 Å
Ca ×8; neighbours 8 O at 2.30–3.02 Å
Ga ×4; neighbours 4 O at 1.81–1.89 Å
Fe ×4; neighbours 6 O at 1.95–2.13 Å
O ×4; neighbours 2 Ga at 1.88 Å, 2 Ca at 2.34 Å
O ×8; neighbours 2 Fe at 1.95 Å, 4 Ca at 2.43–2.72 Å
O ×8; neighbours 1 Ga at 1.81 Å, 1 Fe at 2.13 Å, 3 Ca at 2.30–3.02 Å
Volume 109.6 Å³ per formula unit, formation energy -547 kcal/mol

---

PmPrZn2
Space group Fm-3m (No. 225), 16 atoms in the conventional cell
Cell: a = 7.273 Å
Pm ×4; neighbours 8 Zn at 3.15 Å, 6 Pr at 3.64 Å
Pr ×4; neighbours 8 Zn at 3.15 Å, 6 Pm at 3.64 Å
Zn ×8; neighbours 4 Pr at 3.15 Å, 4 Pm at 3.15 Å
Volume 96.2 Å³ per formula unit, formation energy -32 kcal/mol

---

Na5AuSe12
Space group P2_1 (No. 4), 36 atoms in the conventional cell
Cell: a = 7.130 Å, b = 16.608 Å, c = 8.235 Å, β = 107.42 °
Na ×2; neighbours 6 Se at 2.96–3.30 Å
Na ×2; neighbours 5 Se at 2.81–3.17 Å
Na ×2; neighbours 6 Se at 2.89–3.44 Å
Na ×2; neighbours 5 Se at 2.86–3.05 Å
Na ×2; neighbours 6 Se at 2.80–3.44 Å
Au ×2; neighbours 4 Se at 2.49 Å
Se ×2; neighbours 1 Se at 2.37 Å, 1 Au at 2.50 Å, 2 Na at 2.96–3.02 Å
Se ×2; neighbours 1 Se at 2.36 Å, 4 Na at 2.91–3.30 Å
Se ×2; neighbours 1 Se at 2.36 Å, 1 Au at 2.49 Å, 2 Na at 3.05–3.08 Å
Se ×2; neighbours 1 Se at 2.35 Å, 1 Au at 2.50 Å, 3 Na at 3.06–3.22 Å
Se ×2; neighbours 1 Se at 2.35 Å, 1 Au at 2.49 Å, 2 Na at 2.97–2.99 Å
Se ×2; neighbours 2 Se at 2.35 Å
Se ×2; neighbours 2 Se at 2.36 Å, 1 Na at 3.44 Å
Se ×2; neighbours 1 Se at 2.36 Å, 4 Na at 2.86–3.04 Å
Se ×2; neighbours 2 Se at 2.36 Å, 1 Na at 3.32 Å
Se ×2; neighbours 2 Se at 2.35 Å, 1 Na at 3.44 Å
Se ×2; neighbours 1 Se at 2.36 Å, 4 Na at 2.80–3.00 Å
Se ×2; neighbours 1 Se at 2.36 Å, 4 Na at 2.89–2.98 Å
Volume 465.2 Å³ per formula unit, formation energy -243 kcal/mol

* * *

# Relaxed crystal structures (±0.03 eV/atom)

Cd2Mn3O8
Space group C2/m (No. 12), 26 atoms in the conventional cell
Cell: a = 10.746 Å, b = 5.796 Å, c = 4.920 Å, β = 109.25 °
Mn ×2 at 0.0000 0.0000 0.0000; neighbours 6 O at 1.89–1.91 Å
Mn ×4 at 0.0000 0.2587 0.5000; neighbours 6 O at 1.85–1.98 Å, 1 Mn at 2.80 Å
Cd ×4 at 0.7786 0.5000 0.8395; neighbours 6 O at 2.20–2.38 Å
O ×4 at 0.6041 0.0000 0.4536; neighbours 2 Mn at 1.85 Å, 1 Cd at 2.21 Å
O ×4 at 0.5979 0.5000 0.4017; neighbours 3 Mn at 1.91–1.98 Å, 1 Cd at 2.38 Å
O ×8 at 0.8968 0.7776 0.1096; neighbours 2 Mn at 1.89 Å, 2 Cd at 2.20–2.36 Å
Volume 144.6 Å³ per formula unit, formation energy -1.755 eV/atom

BiPO4
Space group P2_1/m (No. 11), 12 atoms in the conventional cell
Cell: a = 4.688 Å, b = 7.040 Å, c = 4.870 Å, β = 96.56 °
Bi ×2 at 0.3309 0.2500 0.3581; neighbours 8 O at 2.15–2.92 Å
P ×2 at 0.8021 0.2500 0.8776; neighbours 4 O at 1.53–1.55 Å
O ×4 at 0.6723 0.4211 0.7127; neighbours 1 P at 1.53 Å, 2 Bi at 2.34–2.52 Å
O ×2 at 0.8697 0.7500 0.0966; neighbours 1 P at 1.53 Å, 2 Bi at 2.30–2.92 Å
O ×2 at 0.7287 0.2500 0.1796; neighbours 1 P at 1.55 Å, 2 Bi at 2.15–2.86 Å
Volume 79.8 Å³ per formula unit, formation energy -2.096 eV/atom